## Crystal structures (calculated, ±1.5 kcal/mol per atom)

VH12SO11
Space group P-1 (No. 2), 50 atoms in the conventional cell
Cell: a = 6.155 Å, b = 7.449 Å, c = 10.055 Å, α = 92.21 °, β = 101.97 °, γ = 95.18 °
V ×2 at 0.9239 0.7338 0.7159
H ×2 at 0.0075 0.0483 0.8520
H ×2 at 0.7403 0.0062 0.8120
H ×2 at 0.2899 0.7468 0.9102
H ×2 at 0.3380 0.8734 0.7926
H ×2 at 0.5140 0.5631 0.6883
H ×2 at 0.4926 0.7163 0.5786
H ×2 at 0.8212 0.6896 0.9689
H ×2 at 0.8037 0.4927 0.9063
H ×2 at 0.8632 0.3817 0.6201
H ×2 at 0.1211 0.4334 0.6900
H ×2 at 0.6022 0.1350 0.6117
H ×2 at 0.7753 0.1054 0.5198
S ×2 at 0.5657 0.7684 0.1743
O ×2 at 0.9513 0.8377 0.5835
O ×2 at 0.8825 0.9529 0.8314
O ×2 at 0.2492 0.7649 0.8118
O ×2 at 0.5926 0.6649 0.6532
O ×2 at 0.8676 0.6159 0.8996
O ×2 at 0.9736 0.4794 0.6657
O ×2 at 0.6822 0.1918 0.5473
O ×2 at 0.6226 0.6301 0.2728
O ×2 at 0.3589 0.7054 0.0754
O ×2 at 0.7492 0.8133 0.1051
O ×2 at 0.5254 0.9347 0.2502
Volume 224.2 Å³ per formula unit, formation energy -790 kcal/mol

---

V4O5F7
Space group P1 (No. 1), 16 atoms in the conventional cell
Cell: a = 5.119 Å, b = 5.225 Å, c = 8.811 Å, α = 105.52 °, β = 90.12 °, γ = 118.97 °
V ×1 at 0.2130 0.4755 0.7338
V ×1 at 0.4955 0.0140 0.4888
V ×1 at 0.7305 0.5192 0.2505
V ×1 at 0.9604 0.0058 0.9862
O ×1 at 0.0418 0.2512 0.8833
O ×1 at 0.6052 0.7615 0.9206
O ×1 at 0.5868 0.7314 0.3308
O ×1 at 0.5362 0.2258 0.3756
O ×1 at 0.9260 0.2625 0.5912
F ×1 at 0.0726 0.7303 0.4250
F ×1 at 0.0992 0.7705 0.8363
F ×1 at 0.4775 0.7548 0.6254
F ×1 at 0.4189 0.2457 0.6753
F ×1 at 0.4275 0.2420 0.0757
F ×1 at 0.9817 0.7586 0.1249
F ×1 at 0.9273 0.2512 0.1765
Volume 196.2 Å³ per formula unit, formation energy -1020 kcal/mol

---

KNdInSbO6
Space group F-43m (No. 216), 40 atoms in the conventional cell
Cell: a = 8.042 Å
K ×4 at 0.7500 0.7500 0.2500
Nd ×4 at 0.2500 0.7500 0.2500
In ×4 at 0.0000 0.5000 0.0000
Sb ×4 at 0.0000 0.5000 0.5000
O ×24 at 0.7587 0.5000 0.5000
Volume 130.0 Å³ per formula unit, formation energy -514 kcal/mol
Same arrangement of atoms: BaEuDyMnO6, SrCaYNbO6, KBaTbBiO6, NaSrPrBiO6

---

Sm3Sb5O12
Space group I-43m (No. 217), 80 atoms in the conventional cell
Cell: a = 10.859 Å
Sm ×12 at 0.5000 0.0000 0.2500
Sb ×8 at 0.2557 0.2557 0.7443
Sb ×12 at 0.7204 0.0000 0.0000
O ×24 at 0.6386 0.3614 0.8362
O ×24 at 0.4012 0.5988 0.1079
Volume 320.1 Å³ per formula unit, formation energy -1126 kcal/mol
Same arrangement of atoms: Er3Sb5O12, Eu3Sb5O12, Dy3Sb5O12, Tb3Sb5O12

---

TmAg2Cd
Space group Fm-3m (No. 225), 16 atoms in the conventional cell
Cell: a = 6.838 Å
Tm ×4 at 0.0000 0.0000 0.0000
Cd ×4 at 0.5000 0.5000 0.5000
Ag ×8 at 0.7500 0.7500 0.7500
Volume 79.9 Å³ per formula unit, formation energy -26 kcal/mol
Same arrangement of atoms: Sc2RuIn, CrCu2Si, HoTmPd2, LiHfIr2

---

AcAg2In
Space group Fm-3m (No. 225), 16 atoms in the conventional cell
Cell: a = 7.292 Å
Ac ×4 at 0.0000 0.0000 0.0000
In ×4 at 0.0000 0.5000 0.0000
Ag ×8 at 0.7500 0.2500 0.2500
Volume 96.9 Å³ per formula unit, formation energy -30 kcal/mol
Same arrangement of atoms: AcAu2Sb